# Crystal structures (computed, from a machine-learned potential, ±3 kJ/mol per atom)

### Sm4FeSe6O
Space group P6_3mc (No. 186), 24 atoms in the conventional cell
Cell: a = 9.399 Å, c = 6.858 Å
Sm ×2 at 0.3333 0.6667 0.2106; neighbours 1 O at 2.29 Å, 9 Se at 2.87–3.59 Å
Sm ×6 at 0.7999 0.5999 0.1600; neighbours 1 O at 2.31 Å, 7 Se at 2.94–3.19 Å
Fe ×2 at 0.0000 0.0000 0.9997; neighbours 6 Se at 2.62–2.74 Å
Se ×6 at 0.0605 0.5303 0.9459; neighbours 6 Sm at 2.87–3.59 Å
Se ×6 at 0.8737 0.7474 0.7631; neighbours 2 Fe at 2.62–2.74 Å, 4 Sm at 2.94–3.39 Å
O ×2 at 0.3333 0.6667 0.5450; neighbours 4 Sm at 2.29–2.31 Å
Volume 262.3 Å³ per formula unit, formation energy −2429 kJ/mol

### Sr3Fe2Se6O18
Space group R-3c (No. 167), 174 atoms in the conventional cell
Cell: a = 8.762 Å, c = 38.899 Å
Sr ×18 at 0.6667 0.9204 0.0833; neighbours 8 O at 2.56–2.65 Å
Fe ×6 at 0.3333 0.6667 0.1667; neighbours 6 O at 2.00 Å
Fe ×6 at 0.6667 0.3333 0.0833; neighbours 6 O at 2.02 Å
Se ×36 at 0.3813 0.0499 0.1379; neighbours 3 O at 1.66–1.72 Å
O ×36 at 0.5083 0.6032 0.0547; neighbours 1 Se at 1.66 Å, 2 Sr at 2.56–2.65 Å
O ×36 at 0.7863 0.8824 0.2191; neighbours 1 Se at 1.72 Å, 1 Fe at 2.02 Å, 1 Sr at 2.58 Å
O ×36 at 0.1742 0.4692 0.1354; neighbours 1 Se at 1.72 Å, 1 Fe at 2.00 Å, 1 Sr at 2.61 Å
Volume 431.0 Å³ per formula unit, formation energy −4837 kJ/mol

### SrFe2Se2O
Space group Pmmn (No. 59), 12 atoms in the conventional cell, origin choice 2
Cell: a = 4.004 Å, b = 9.647 Å, c = 6.561 Å
Sr ×2 at 0.2500 0.2500 0.9948; neighbours 2 O at 2.48 Å, 6 Se at 3.23–3.33 Å
Fe ×4 at 0.2500 0.5894 0.6201; neighbours 1 O at 1.88 Å, 3 Se at 2.45–2.54 Å
Se ×4 at 0.2500 0.9520 0.2518; neighbours 3 Fe at 2.45–2.54 Å, 3 Sr at 3.23–3.33 Å
O ×2 at 0.2500 0.7500 0.7814; neighbours 2 Fe at 1.88 Å, 2 Sr at 2.48 Å
Volume 126.7 Å³ per formula unit, formation energy −803 kJ/mol

### TlFeSe2O8
Space group P321 (No. 150), 12 atoms in the conventional cell
Cell: a = 5.003 Å, c = 8.472 Å
Tl ×1 at 0.0000 0.0000 0.5000; neighbours 6 O at 2.99 Å
Fe ×1 at 0.0000 0.0000 0.0000; neighbours 6 O at 2.01 Å
Se ×2 at 0.3333 0.6667 0.2165; neighbours 4 O at 1.61–1.64 Å
O ×6 at 0.0578 0.3316 0.1527; neighbours 1 Se at 1.64 Å, 1 Fe at 2.01 Å
O ×2 at 0.3333 0.6667 0.4069; neighbours 1 Se at 1.61 Å, 3 Tl at 2.99 Å
Volume 183.7 Å³ per formula unit, formation energy −1134 kJ/mol